## Relaxed crystal structure (calculated, machine-learned potential, ±0.05 eV per atom)

### Ca2CoN2
Space group I4/mcm (No. 140), 40 atoms in the conventional cell
Cell: a = 8.241 Å, c = 12.448 Å
Ca ×16 at 0.1482 0.3518 0.3402; neighbours 4 N at 2.40–2.44 Å
Co ×8 at 0.6447 0.8553 0.5000; neighbours 2 N at 1.79 Å
N ×16 at 0.8534 0.3534 0.3560; neighbours 1 Co at 1.79 Å, 4 Ca at 2.40–2.44 Å
Volume 105.7 Å³ per formula unit, formation energy -2.35 eV per formula unit